## Mixtures of solids and their lowest-energy products at 0 K (calculated)

MnBr2 + TaBr5: no products of lower energy found
Hg2F2 + Pd → HgF2 + PdHg   -0.30 ± 0.1 eV
SiI4 + KI: no products of lower energy found
PuF4 + VF5: no products of lower energy found
Sb2S3 + 2 Ho → 2 Sb + Ho2S3   -10.44 ± 0.2 eV
6 Cs2O + 11 Pb → Cs4Pb9 + 2 Cs4PbO3   -3.45 ± 0.6 eV
YN + EuN: no products of lower energy found
SmI3 + Pd: no products of lower energy found